Relaxed crystal structure (calculated, ±5 kJ/mol per atom)

### Na2PtC2
Space group P-3m1 (No. 164), 5 atoms in the conventional cell
Cell: a = 4.456 Å, c = 5.213 Å
Na ×2 at 0.3333 0.6667 0.7293; neighbours 3 C at 2.63 Å, 3 Pt at 2.93 Å, 6 Na at 3.51–3.82 Å
Pt ×1 at 0.0000 0.0000 0.0000; neighbours 2 C at 1.98 Å, 6 Na at 2.93 Å
C ×2 at 0.0000 0.0000 0.6209; neighbours 1 C at 1.26 Å, 1 Pt at 1.98 Å, 3 Na at 2.63 Å
Volume 89.6 Å³ per formula unit, formation energy -16 kJ/mol
Same arrangement of atoms: Na2PdC2

* * *

Relaxed crystal structures (±0.05 eV/atom)

K2MgFe4P6O16F12
Space group P1 (No. 1), 41 atoms in the conventional cell
Cell: a = 6.981 Å, b = 7.972 Å, c = 10.420 Å, α = 84.01 °, β = 71.41 °, γ = 85.92 °
K ×1 at 0.2298 0.9860 0.7616
K ×1 at 0.7297 0.9975 0.2282
Mg ×1 at 0.3725 0.3009 0.9493
Fe ×1 at 0.3303 0.6522 0.3442
Fe ×1 at 0.6746 0.3481 0.6527
Fe ×1 at 0.5450 0.6171 0.9896
Fe ×1 at 0.9859 0.0020 0.4971
P ×1 at 0.3425 0.2760 0.4952
P ×1 at 0.6456 0.7208 0.5090
P ×1 at 0.6971 0.9845 0.8280
P ×1 at 0.2568 0.0103 0.1803
P ×1 at 0.9765 0.4220 0.8301
P ×1 at 0.0515 0.5636 0.1642
O ×1 at 0.2550 0.4390 0.4462
O ×1 at 0.7499 0.5719 0.5595
O ×1 at 0.2179 0.1225 0.5123
O ×1 at 0.7549 0.8833 0.4808
O ×1 at 0.3925 0.8664 0.2092
O ×1 at 0.5649 0.1418 0.8171
O ×1 at 0.5682 0.8346 0.8856
O ×1 at 0.3721 0.1631 0.1095
O ×1 at 0.0689 0.0453 0.2950
O ×1 at 0.8766 0.9577 0.7058
O ×1 at 0.0879 0.6402 0.2761
O ×1 at 0.9298 0.3305 0.7301
O ×1 at 0.2278 0.5135 0.0470
O ×1 at 0.8241 0.4864 0.9499
O ×1 at 0.5700 0.6941 0.3917
O ×1 at 0.4106 0.2878 0.6169
F ×1 at 0.1566 0.7943 0.4813
F ×1 at 0.8270 0.2032 0.5093
F ×1 at 0.5008 0.5473 0.1816
F ×1 at 0.5261 0.4736 0.8361
F ×1 at 0.1676 0.9537 0.0688
F ×1 at 0.7965 0.0153 0.9402
F ×1 at 0.1322 0.5560 0.7645
F ×1 at 0.9151 0.4142 0.2155
F ×1 at 0.4474 0.7553 0.6295
F ×1 at 0.5374 0.2383 0.3739
F ×1 at 0.9146 0.6903 0.1080
F ×1 at 0.1199 0.2911 0.8920
Volume 546.2 Å³ per formula unit, formation energy -2.576 eV/atom

Fe2V3P6TeO24
Space group P1 (No. 1), 36 atoms in the conventional cell
Cell: a = 8.367 Å, b = 8.370 Å, c = 8.432 Å, α = 61.69 °, β = 61.69 °, γ = 61.83 °
V ×1 at 0.3520 0.3526 0.3549
V ×1 at 0.1403 0.1392 0.1385
V ×1 at 0.6447 0.6486 0.6458
Fe ×1 at 0.0005 0.0012 0.0000
Fe ×1 at 0.5015 0.5000 0.4977
Te ×1 at 0.8492 0.8464 0.8518
P ×1 at 0.7476 0.4469 0.0638
P ×1 at 0.0611 0.7477 0.4450
P ×1 at 0.4456 0.0621 0.7459
P ×1 at 0.5392 0.9510 0.2500
P ×1 at 0.9504 0.2497 0.5412
P ×1 at 0.2518 0.5390 0.9524
O ×1 at 0.8940 0.6804 0.5162
O ×1 at 0.5195 0.8967 0.6760
O ×1 at 0.6830 0.5290 0.8952
O ×1 at 0.9065 0.2527 0.0606
O ×1 at 0.8125 0.5813 0.0773
O ×1 at 0.5843 0.4124 0.2553
O ×1 at 0.0589 0.9081 0.2527
O ×1 at 0.2547 0.5866 0.4125
O ×1 at 0.3843 0.9854 0.1839
O ×1 at 0.4142 0.2563 0.5855
O ×1 at 0.7389 0.9433 0.0825
O ×1 at 0.9833 0.1894 0.3848
O ×1 at 0.0657 0.8117 0.5839
O ×1 at 0.2530 0.0575 0.9047
O ×1 at 0.5659 0.7572 0.4074
O ×1 at 0.5857 0.0667 0.8094
O ×1 at 0.7575 0.4085 0.5721
O ×1 at 0.9430 0.0810 0.7395
O ×1 at 0.4115 0.5688 0.7603
O ×1 at 0.1902 0.3828 0.9809
O ×1 at 0.0846 0.7386 0.9422
O ×1 at 0.3097 0.4976 0.1172
O ×1 at 0.4991 0.1145 0.3106
O ×1 at 0.1163 0.3092 0.5020
Volume 433.8 Å³ per formula unit, formation energy -2.289 eV/atom

Fe2Al9
Space group P2_1/c (No. 14), 22 atoms in the conventional cell
Cell: a = 6.151 Å, b = 6.346 Å, c = 8.626 Å, β = 95.14 °
Al ×2 at 0.5000 0.5000 0.0000
Al ×4 at 0.0864 0.4577 0.7308
Al ×4 at 0.4221 0.8050 0.7752
Al ×4 at 0.1116 0.6872 0.0044
Al ×4 at 0.2750 0.1206 0.9539
Fe ×4 at 0.2372 0.1190 0.6664
Volume 167.7 Å³ per formula unit, formation energy -0.198 eV/atom